Mixtures of solids and their lowest-energy products at 0 K (calculated)

GeF4 + 2 Sr ⟶ Ge + 2 SrF2   -12.72 ± 0.14 eV
XeF6 + 6 Na ⟶ Xe + 6 NaF   -32.36 ± 0.3 eV
PCl5 + CaCl2: no products of lower energy found

---

RuF4 + EuF3: no products of lower energy found

GdCl3 + FeCl3: no products of lower energy found

3 XeF2 + 2 Ru ⟶ 3 Xe + 2 RuF3
Formation energies (eV): XeF2 −1.571; Ru 0.000; Xe 0.000; RuF3 −6.595.
ΔE = 3×(0.000) + 2×(−6.595) − 3×(−1.571) − 2×(0.000) ≈ −8.48 ± 0.2 eV

4 Hg2F2 + 3 PdF2 ⟶ 7 HgF2 + Pd3Hg
Formation energies (eV): Hg2F2 −5.059; PdF2 −3.736; HgF2 −4.622; Pd3Hg −0.967.
ΔE = 7×(−4.622) + 1×(−0.967) − 4×(−5.059) − 3×(−3.736) ≈ −1.88 ± 0.18 eV

PdO + Al2O3: no products of lower energy found

GdBr3 + LiBr: no products of lower energy found